# Relaxed crystal structures (calculated, ±0.07 eV/atom)

UIr3B2
Space group P6/mmm (No. 191), 6 atoms in the conventional cell
Cell: a = 5.396 Å, c = 3.167 Å
U ×1 at 0.0000 0.0000 0.0000; neighbours 6 B at 3.12 Å, 12 Ir at 3.13 Å, 2 U at 3.17 Å
B ×2 at 0.3333 0.6667 0.0000; neighbours 6 Ir at 2.22 Å, 3 U at 3.12 Å
Ir ×3 at 0.0000 0.5000 0.5000; neighbours 4 B at 2.22 Å, 6 Ir at 2.70–3.17 Å, 4 U at 3.13 Å
Volume 79.9 Å³ per formula unit, formation energy -0.530 eV/atom
Same arrangement of atoms: LaIr3B2, ThIr3B2, UFe3B2, CeRu3B2

Gd2W2O9
Space group Pbcn (No. 60), 52 atoms in the conventional cell
Cell: a = 22.994 Å, b = 5.352 Å, c = 5.523 Å
Gd ×8 at 0.8005 0.7702 0.9340; neighbours 7 O at 2.21–2.66 Å
W ×8 at 0.9248 0.2562 0.8633; neighbours 6 O at 1.75–2.28 Å
O ×8 at 0.5989 0.0395 0.0148; neighbours 2 W at 1.82–2.28 Å, 1 Gd at 2.66 Å
O ×8 at 0.2419 0.5027 0.8224; neighbours 4 Gd at 2.21–2.32 Å
O ×8 at 0.0555 0.9355 0.8939; neighbours 2 W at 1.75–2.27 Å
O ×8 at 0.8537 0.1247 0.8000; neighbours 1 W at 1.81 Å, 2 Gd at 2.37–2.43 Å
O ×4 at 0.5000 0.8481 0.7500; neighbours 2 W at 1.90 Å
Volume 169.9 Å³ per formula unit, formation energy -2.885 eV/atom

Ag2H12N4SO4
Space group P-42_1c (No. 114), 46 atoms in the conventional cell
Cell: a = 8.385 Å, c = 6.320 Å
Ag ×4 at 0.0000 0.5000 0.4921; neighbours 2 N at 2.11 Å
H ×8 at 0.1007 0.2058 0.3776; neighbours 1 N at 1.02 Å
H ×8 at 0.2292 0.2933 0.5384; neighbours 1 N at 1.02 Å
H ×8 at 0.0636 0.2132 0.6347; neighbours 1 N at 1.02 Å
S ×2 at 0.0000 0.0000 0.0000; neighbours 4 O at 1.48 Å
N ×8 at 0.1107 0.2747 0.5100; neighbours 3 H at 1.02 Å, 1 Ag at 2.11 Å
O ×8 at 0.1303 0.0616 0.1346; neighbours 1 S at 1.48 Å
Volume 222.2 Å³ per formula unit, formation energy -0.624 eV/atom